Crystal structures (computed, machine-learned potential, ±0.05 eV/atom)

LaIO3
Space group C2/m (No. 12), 20 atoms in the conventional cell
Cell: a = 5.976 Å, b = 6.061 Å, c = 9.368 Å, β = 91.35 °
La ×4 at 0.7445 0.5000 0.8742; neighbours 8 O at 2.43–2.87 Å
I ×4 at 0.2420 0.5000 0.6403; neighbours 4 O at 1.90–2.45 Å
O ×8 at 0.9616 0.7286 0.3135; neighbours 2 I at 1.90–2.45 Å, 2 La at 2.69–2.87 Å
O ×4 at 0.0000 0.2489 0.0000; neighbours 4 La at 2.43 Å
Volume 84.8 Å³ per formula unit, formation energy -1.992 eV/atom

---

Tl3Sr6Cu6YO21
Space group Pmmm (No. 47), 37 atoms in the conventional cell
Cell: a = 3.654 Å, b = 10.852 Å, c = 12.560 Å
Sr ×4 at 0.5000 0.6674 0.2977; neighbours 9 O at 2.54–2.84 Å
Sr ×2 at 0.5000 0.0000 0.2941; neighbours 9 O at 2.58–2.93 Å
Y ×1 at 0.5000 0.0000 0.0000; neighbours 8 O at 2.30–2.36 Å
Tl ×1 at 0.0000 0.5000 0.5000; neighbours 6 O at 2.01–2.64 Å
Tl ×2 at 0.0000 0.8349 0.5000; neighbours 6 O at 2.09–2.56 Å
Cu ×2 at 0.0000 0.5000 0.1187; neighbours 4 O at 1.82–1.85 Å
Cu ×4 at 0.0000 0.8224 0.1278; neighbours 4 O at 1.79–1.94 Å
O ×2 at 0.5000 0.5000 0.1410; neighbours 2 Cu at 1.85 Å, 2 Sr at 2.68 Å
O ×4 at 0.5000 0.8435 0.1301; neighbours 2 Cu at 1.84 Å, 1 Y at 2.36 Å, 2 Sr at 2.67–2.84 Å
O ×4 at 0.0000 0.6613 0.1573; neighbours 2 Cu at 1.79–1.82 Å, 2 Sr at 2.54 Å
O ×2 at 0.0000 0.0000 0.1114; neighbours 2 Cu at 1.94 Å, 2 Y at 2.30 Å, 2 Sr at 2.93 Å
O ×2 at 0.0000 0.5000 0.3397; neighbours 1 Tl at 2.01 Å, 4 Sr at 2.63 Å
O ×4 at 0.0000 0.8382 0.3338; neighbours 1 Tl at 2.09 Å, 4 Sr at 2.58–2.64 Å
O ×2 at 0.5000 0.6754 0.5000; neighbours 4 Tl at 2.52–2.64 Å, 2 Sr at 2.54 Å
O ×1 at 0.5000 0.0000 0.5000; neighbours 4 Tl at 2.56 Å, 2 Sr at 2.59 Å
Volume 498.0 Å³ per formula unit, formation energy -1.622 eV/atom

---

Eu
Space group Fm-3m (No. 225), 4 atoms in the conventional cell
Cell: a = 5.753 Å
Eu ×4 at 0.0000 0.5000 0.0000; neighbours 12 Eu at 4.07 Å
Volume 47.6 Å³ per formula unit, formation energy 0.001 eV/atom

---

Tl3Ga
Space group Fm-3m (No. 225), 16 atoms in the conventional cell
Cell: a = 7.442 Å
Tl ×8 at 0.2500 0.7500 0.2500; neighbours 4 Tl at 3.22 Å, 4 Ga at 3.22 Å
Tl ×4 at 0.5000 0.0000 0.5000; neighbours 8 Tl at 3.22 Å
Ga ×4 at 0.5000 0.5000 0.5000; neighbours 8 Tl at 3.22 Å
Volume 103.1 Å³ per formula unit, formation energy 0.084 eV/atom

---

KV3Ge2O9
Space group P6_3/mmc (No. 194), 30 atoms in the conventional cell
Cell: a = 5.848 Å, c = 13.608 Å
K ×2 at 0.6667 0.3333 0.2500; neighbours 9 O at 2.81–3.38 Å
V ×6 at 0.5000 0.0000 0.5000; neighbours 6 O at 1.93–2.05 Å
Ge ×4 at 0.0000 0.0000 0.3772; neighbours 4 O at 1.73–1.75 Å
O ×2 at 0.0000 0.0000 0.2500; neighbours 2 Ge at 1.73 Å, 3 K at 3.38 Å
O ×4 at 0.3333 0.6667 0.4312; neighbours 3 V at 1.93 Å
O ×12 at 0.8345 0.6690 0.4146; neighbours 1 Ge at 1.75 Å, 2 V at 2.05 Å, 1 K at 2.81 Å
Volume 201.5 Å³ per formula unit, formation energy -2.329 eV/atom

---

K2Cu2CeS4
Space group C2/m (No. 12), 18 atoms in the conventional cell
Cell: a = 14.267 Å, b = 3.943 Å, c = 7.462 Å, β = 109.76 °
K ×4 at 0.3636 0.5000 0.4385; neighbours 7 S at 3.17–3.32 Å
Ce ×2 at 0.0000 0.0000 0.0000; neighbours 6 S at 2.72 Å
Cu ×4 at 0.1795 0.5000 0.9875; neighbours 4 S at 2.33–2.41 Å
S ×4 at 0.2991 0.5000 0.8233; neighbours 3 Cu at 2.38–2.41 Å, 1 Ce at 2.72 Å, 3 K at 3.17–3.30 Å
S ×4 at 0.0198 0.5000 0.7618; neighbours 1 Cu at 2.33 Å, 2 Ce at 2.73 Å, 4 K at 3.25–3.32 Å
Volume 197.5 Å³ per formula unit, formation energy -1.373 eV/atom

---

CsLi5B2O6
Space group C2/c (No. 15), 56 atoms in the conventional cell
Cell: a = 11.655 Å, b = 9.394 Å, c = 7.995 Å, β = 132.53 °
Cs ×4 at 0.5000 0.1878 0.2500; neighbours 12 O at 3.17–3.78 Å
Li ×8 at 0.8971 0.6340 0.7689; neighbours 4 O at 1.89–2.00 Å
Li ×8 at 0.8888 0.8165 0.5399; neighbours 4 O at 1.88–1.96 Å
Li ×4 at 0.0000 0.0000 0.0000; neighbours 4 O at 1.93–1.95 Å
B ×8 at 0.7594 0.0715 0.1879; neighbours 3 O at 1.37–1.39 Å
O ×8 at 0.2189 0.9468 0.2025; neighbours 1 B at 1.38 Å, 3 Li at 1.88–1.95 Å, 3 Cs at 3.48–3.78 Å
O ×8 at 0.3907 0.6544 0.2851; neighbours 1 B at 1.39 Å, 4 Li at 1.93–2.00 Å, 1 Cs at 3.35 Å
O ×8 at 0.6163 0.8861 0.4915; neighbours 1 B at 1.37 Å, 3 Li at 1.89–1.99 Å, 2 Cs at 3.17–3.22 Å
Volume 161.3 Å³ per formula unit, formation energy -2.474 eV/atom

---

TlCdCl3
Space group Pnma (No. 62), 20 atoms in the conventional cell
Cell: a = 8.869 Å, b = 3.932 Å, c = 14.642 Å
Tl ×4 at 0.9331 0.2500 0.6768; neighbours 8 Cl at 3.20–3.37 Å
Cd ×4 at 0.6682 0.2500 0.4434; neighbours 6 Cl at 2.52–2.69 Å
Cl ×4 at 0.5237 0.2500 0.6023; neighbours 3 Cd at 2.66–2.69 Å, 1 Tl at 3.33 Å
Cl ×4 at 0.6670 0.2500 0.0050; neighbours 2 Cd at 2.61 Å, 3 Tl at 3.31–3.37 Å
Cl ×4 at 0.7117 0.7500 0.7875; neighbours 1 Cd at 2.52 Å, 4 Tl at 3.20–3.22 Å
Volume 127.6 Å³ per formula unit, formation energy -1.283 eV/atom